## Polymorphs of TbCo3Ga2 (calculated, ±0.9 kcal/mol)

A) P6/mmm, 89.5 Å³ per formula unit, relative energy 3.5 kcal/mol; a = 8.804 Å, c = 3.998 Å
   Tb (0.333, 0.667, 0.000): 12 Co at 2.89–3.23 Å, 6 Ga at 3.15 Å, 2 Tb at 4.00 Å
   Tb (0.000, 0.000, 0.000): 6 Co at 3.03 Å, 12 Ga at 3.32 Å, 2 Tb at 4.00 Å
   Ga (0.174, 0.826, 0.500): 6 Co at 2.49–2.51 Å, 2 Ga at 2.65 Å, 4 Tb at 3.15–3.32 Å
   Co (0.344, 0.000, 0.000): 5 Co at 2.43–3.03 Å, 4 Ga at 2.51 Å, 3 Tb at 2.89–3.03 Å
   Co (0.500, 0.500, 0.500): 4 Co at 2.43 Å, 4 Ga at 2.49 Å, 4 Tb at 3.23 Å
B) P-62m, 89.2 Å³ per formula unit, relative energy 0.0 kcal/mol; a = 8.762 Å, c = 4.024 Å
   Tb (0.333, 0.667, 0.000): 9 Co at 3.07–3.09 Å, 9 Ga at 3.22–3.23 Å, 2 Tb at 4.02 Å
   Tb (0.000, 0.000, 0.500): 12 Co at 2.74–3.29 Å, 6 Ga at 3.13 Å, 2 Tb at 4.02 Å
   Ga (0.504, 0.000, 0.500): 6 Co at 2.40–2.67 Å, 2 Ga at 2.85 Å, 4 Tb at 3.23 Å
   Ga (0.273, 0.000, 0.000): 6 Co at 2.43–2.50 Å, 2 Ga at 2.85 Å, 4 Tb at 3.13–3.22 Å
   Co (0.181, 0.361, 0.500): 4 Ga at 2.40–2.46 Å, 4 Co at 2.45–2.74 Å, 3 Tb at 2.74–3.07 Å
   Co (0.703, 0.000, 0.000): 4 Co at 2.45 Å, 4 Ga at 2.50–2.67 Å, 4 Tb at 3.09–3.29 Å
C) P6/mmm, 88.9 Å³ per formula unit, relative energy 2.0 kcal/mol; a = 5.213 Å, c = 3.776 Å
   Tb (0.000, 0.000, 0.000): 6 Ga at 3.01 Å, 12 Co at 3.22 Å, 2 Tb at 3.78 Å
   Ga (0.667, 0.333, 0.000): 6 Co at 2.41 Å, 3 Ga at 3.01 Å, 3 Tb at 3.01 Å
   Co (0.500, 0.500, 0.500): 4 Ga at 2.41 Å, 4 Co at 2.61 Å, 4 Tb at 3.22 Å
D) P6/mmm, 88.8 Å³ per formula unit, relative energy 1.7 kcal/mol; a = 8.926 Å, c = 3.862 Å
   Tb (0.333, 0.667, 0.500): 12 Co at 3.02–3.22 Å, 6 Ga at 3.07 Å, 2 Tb at 3.86 Å
   Tb (0.000, 0.000, 0.000): 6 Co at 2.83 Å, 12 Ga at 3.40 Å, 2 Tb at 3.86 Å
   Ga (0.687, 0.000, 0.500): 6 Co at 2.42–2.55 Å, 2 Ga at 2.80 Å, 4 Tb at 3.07–3.40 Å
   Co (0.183, 0.366, 0.000): 4 Ga at 2.42 Å, 4 Co at 2.46–2.83 Å, 3 Tb at 2.83–3.02 Å
   Co (0.500, 0.000, 0.000): 4 Co at 2.46 Å, 4 Ga at 2.55 Å, 4 Tb at 3.22 Å


## Polymorphs of TbCoC (±7 meV/atom)

a) P4_2/mmc, 45.7 Å³ per formula unit, relative energy 0 meV/atom; a = 3.632 Å, c = 6.931 Å
   Tb (0.000, 0.000, 0.750): 4 C at 2.51 Å, 8 Co at 3.10 Å, 6 Tb at 3.47–3.63 Å
   Co (0.500, 0.500, 0.000): 2 C at 1.82 Å, 8 Tb at 3.10 Å
   C (0.500, 0.000, 0.500): 2 Co at 1.82 Å, 4 Tb at 2.51 Å
b) P4/mmm, 45.9 Å³ per formula unit, relative energy 41 meV/atom; a = 3.555 Å, c = 3.636 Å
   Tb (0.500, 0.500, 0.000): 4 C at 2.51 Å, 8 Co at 3.10 Å, 6 Tb at 3.56–3.64 Å
   Co (0.000, 0.000, 0.500): 2 C at 1.82 Å, 8 Tb at 3.10 Å
   C (0.000, 0.000, 0.000): 2 Co at 1.82 Å, 4 Tb at 2.51 Å